# Relaxed crystal structures (computed, machine-learned potential, ±0.03 eV/atom)

ZrCl4O16
Space group Cc (No. 9), 84 atoms in the conventional cell
Cell: a = 13.340 Å, b = 7.873 Å, c = 13.060 Å, β = 112.14 °
Zr ×4 at 0.3451 0.9318 0.9199
Cl ×4 at 0.8570 0.8517 0.1177
Cl ×4 at 0.5818 0.7739 0.9359
Cl ×4 at 0.1621 0.2856 0.2952
Cl ×4 at 0.3416 0.7989 0.2698
O ×4 at 0.7349 0.7030 0.2500
O ×4 at 0.2913 0.1963 0.6521
O ×4 at 0.1672 0.4635 0.2901
O ×4 at 0.0445 0.7609 0.0043
O ×4 at 0.2586 0.1532 0.8203
O ×4 at 0.9624 0.7452 0.4358
O ×4 at 0.3798 0.5454 0.7138
O ×4 at 0.0569 0.7812 0.7472
O ×4 at 0.1294 0.8918 0.4701
O ×4 at 0.5712 0.6958 0.5971
O ×4 at 0.3652 0.5619 0.5250
O ×4 at 0.4162 0.0457 0.8102
O ×4 at 0.1321 0.4010 0.0202
O ×4 at 0.2111 0.7698 0.9153
O ×4 at 0.4033 0.9462 0.5480
O ×4 at 0.4829 0.7862 0.6693
Volume 317.6 Å³ per formula unit, formation energy -0.219 eV/atom

---

OsCl4
Space group Cmmm (No. 65), 10 atoms in the conventional cell
Cell: a = 7.851 Å, b = 8.326 Å, c = 3.554 Å
Os ×2 at 0.5000 0.0000 0.0000
Cl ×4 at 0.7872 0.0000 0.0000
Cl ×4 at 0.0000 0.3106 0.5000
Volume 116.2 Å³ per formula unit, formation energy -0.499 eV/atom

---

OsPtCl2
Space group R3m (No. 160), 12 atoms in the conventional cell
Cell: a = 3.525 Å, c = 22.055 Å
Os ×3 at 0.3333 0.6667 0.1597
Pt ×3 at 0.6667 0.3333 0.0926
Cl ×3 at 0.0000 0.0000 0.0226
Cl ×3 at 0.0000 0.0000 0.2260
Volume 79.1 Å³ per formula unit, formation energy 0.193 eV/atom

---

OsS6Cl24
Space group P1 (No. 1), 31 atoms in the conventional cell
Cell: a = 8.546 Å, b = 10.306 Å, c = 11.157 Å, α = 84.01 °, β = 68.25 °, γ = 88.28 °
Os ×1 at 0.0051 0.9967 0.9942
S ×1 at 0.0545 0.2025 0.9812
S ×1 at 0.9499 0.7919 0.0070
S ×1 at 0.7553 0.0185 0.1891
S ×1 at 0.2569 0.9746 0.8013
S ×1 at 0.0526 0.0178 0.7634
S ×1 at 0.9615 0.9757 0.2244
Cl ×1 at 0.3500 0.0679 0.4410
Cl ×1 at 0.6617 0.9386 0.5512
Cl ×1 at 0.0849 0.2584 0.3667
Cl ×1 at 0.2404 0.9297 0.3867
Cl ×1 at 0.9097 0.7413 0.6373
Cl ×1 at 0.7565 0.0737 0.6206
Cl ×1 at 0.7574 0.6493 0.3924
Cl ×1 at 0.5329 0.7238 0.4100
Cl ×1 at 0.2415 0.3510 0.6110
Cl ×1 at 0.4678 0.2801 0.5927
Cl ×1 at 0.8830 0.3183 0.3284
Cl ×1 at 0.1133 0.6764 0.6704
Cl ×1 at 0.4286 0.2119 0.0793
Cl ×1 at 0.5571 0.7896 0.9264
Cl ×1 at 0.8474 0.3881 0.6616
Cl ×1 at 0.4568 0.8543 0.1006
Cl ×1 at 0.1501 0.6098 0.3462
Cl ×1 at 0.5342 0.1476 0.9052
Cl ×1 at 0.6780 0.5332 0.1261
Cl ×1 at 0.4486 0.5988 0.7271
Cl ×1 at 0.3221 0.4729 0.8777
Cl ×1 at 0.5485 0.4054 0.2740
Cl ×1 at 0.2168 0.5683 0.1635
Cl ×1 at 0.7769 0.4340 0.8431
Volume 907.7 Å³ per formula unit, formation energy 0.019 eV/atom

---

Os4SeS11Cl8
Space group P2_1 (No. 4), 48 atoms in the conventional cell
Cell: a = 7.746 Å, b = 11.144 Å, c = 12.499 Å, β = 90.55 °
Os ×2 at 0.7133 0.3719 0.8382
Os ×2 at 0.2080 0.6278 0.1617
Os ×2 at 0.7904 0.6284 0.6587
Os ×2 at 0.2838 0.3706 0.3419
Se ×2 at 0.5096 0.2161 0.7949
S ×2 at 0.7239 0.3358 0.0121
S ×2 at 0.2238 0.6625 0.9874
S ×2 at 0.7762 0.6624 0.4842
S ×2 at 0.2732 0.3359 0.5163
S ×2 at 0.3328 0.1922 0.9407
S ×2 at 0.8482 0.8204 0.0678
S ×2 at 0.1592 0.8126 0.5707
S ×2 at 0.6561 0.1859 0.4296
S ×2 at 0.0221 0.7810 0.1993
S ×2 at 0.9811 0.7791 0.6997
S ×2 at 0.4735 0.2200 0.3011
Cl ×2 at 0.6632 0.9291 0.8476
Cl ×2 at 0.1545 0.0692 0.1514
Cl ×2 at 0.8459 0.0685 0.6486
Cl ×2 at 0.3414 0.9312 0.3519
Cl ×2 at 0.4663 0.4919 0.8671
Cl ×2 at 0.9595 0.5096 0.1331
Cl ×2 at 0.0370 0.5090 0.6304
Cl ×2 at 0.5318 0.4890 0.3727
Volume 539.4 Å³ per formula unit, formation energy -0.288 eV/atom

---

Sc5OsCl9
Space group I4_1/a (No. 88), 240 atoms in the conventional cell, origin choice 2
Cell: a = 11.514 Å, c = 40.975 Å
Sc ×16 at 0.3259 0.2043 0.1560
Sc ×16 at 0.9406 0.4354 0.1635
Sc ×16 at 0.2404 0.4788 0.1545
Sc ×16 at 0.1437 0.2971 0.2122
Sc ×16 at 0.3499 0.7001 0.2172
Os ×16 at 0.1191 0.2887 0.1499
Cl ×16 at 0.3708 0.1858 0.0940
Cl ×16 at 0.9525 0.4003 0.2266
Cl ×16 at 0.3376 0.1963 0.2192
Cl ×16 at 0.2720 0.9858 0.1570
Cl ×16 at 0.3502 0.6833 0.1592
Cl ×16 at 0.2479 0.5016 0.2174
Cl ×16 at 0.4461 0.3888 0.1579
Cl ×16 at 0.1627 0.8057 0.2212
Cl ×16 at 0.5460 0.6125 0.2205
Volume 339.5 Å³ per formula unit, formation energy -2.060 eV/atom
Same arrangement of atoms: Y5RuBr9, Tb5IrBr9, Sc5RuCl9, Sc5IrCl9